## Crystal structures (computed, ±3 kJ/mol per atom)

LiCoCrO4
Space group Imma (No. 74), 28 atoms in the conventional cell
Cell: a = 5.678 Å, b = 5.682 Å, c = 8.003 Å
Li ×4 at 0.0000 0.7500 0.6254; neighbours 4 O at 1.90–1.92 Å
Cr ×4 at 0.7500 0.2500 0.7500; neighbours 6 O at 1.91 Å
Co ×4 at 0.5000 0.0000 0.5000; neighbours 6 O at 1.91 Å
O ×8 at 0.5000 0.0237 0.7384; neighbours 1 Li at 1.90 Å, 1 Co at 1.91 Å, 2 Cr at 1.92 Å
O ×8 at 0.2761 0.2500 0.5126; neighbours 1 Cr at 1.91 Å, 2 Co at 1.91 Å, 1 Li at 1.92 Å
Volume 64.6 Å³ per formula unit, formation energy -1258 kJ/mol

---

LiCo2CrO6
Space group C2/m (No. 12), 20 atoms in the conventional cell
Cell: a = 12.154 Å, b = 2.834 Å, c = 5.789 Å, β = 104.58 °
Li ×2 at 0.5000 0.5000 0.5000; neighbours 6 O at 2.05–2.12 Å
Cr ×2 at 0.0000 0.0000 0.0000; neighbours 6 O at 1.88–1.94 Å
Co ×4 at 0.3291 0.0000 0.6736; neighbours 6 O at 1.86–1.91 Å
O ×4 at 0.1592 0.0000 0.1104; neighbours 2 Co at 1.87 Å, 1 Cr at 1.88 Å
O ×4 at 0.4913 0.0000 0.7673; neighbours 1 Co at 1.91 Å, 2 Cr at 1.94 Å, 2 Li at 2.12 Å
O ×4 at 0.3274 0.5000 0.4564; neighbours 3 Co at 1.86–1.89 Å, 1 Li at 2.05 Å
Volume 96.5 Å³ per formula unit, formation energy -1483 kJ/mol

---

LiCo3CrO8
Space group R-3m (No. 166), 39 atoms in the conventional cell
Cell: a = 5.604 Å, c = 14.155 Å
Li ×3 at 0.6667 0.3333 0.8333; neighbours 6 O at 2.11 Å
Cr ×3 at 0.3333 0.6667 0.6667; neighbours 6 O at 1.91 Å
Co ×9 at 0.5000 0.5000 0.0000; neighbours 6 O at 1.86–1.88 Å
O ×6 at 0.0000 0.0000 0.7319; neighbours 3 Co at 1.86 Å
O ×18 at 0.5023 0.4977 0.7361; neighbours 2 Co at 1.88 Å, 1 Cr at 1.91 Å, 1 Li at 2.11 Å
Volume 128.4 Å³ per formula unit, formation energy -1765 kJ/mol
Same arrangement of atoms: MgCo3NiO8, LiCo3NiO8, LiCo3FeO8, MgCo3MnO8

---

Li5Co5Cr2O12
Space group C2 (No. 5), 48 atoms in the conventional cell
Cell: a = 4.943 Å, b = 8.682 Å, c = 9.657 Å, β = 100.83 °
Li ×4 at 0.2521 0.0784 0.7553; neighbours 6 O at 1.97–2.22 Å
Li ×4 at 0.7531 0.4273 0.2400; neighbours 6 O at 2.00–2.36 Å
Li ×2 at 0.0000 0.0839 0.0000; neighbours 6 O at 2.03–2.10 Å
Cr ×2 at 0.5000 0.2525 0.0000; neighbours 6 O at 1.94–1.97 Å
Cr ×2 at 0.0000 0.2460 0.5000; neighbours 6 O at 1.97–1.99 Å
Co ×2 at 0.5000 0.4136 0.5000; neighbours 6 O at 2.02–2.08 Å
Co ×4 at 0.2454 0.2472 0.2440; neighbours 6 O at 2.03–2.17 Å
Co ×2 at 0.5000 0.0778 0.5000; neighbours 6 O at 1.91–1.95 Å
Co ×2 at 0.0000 0.4217 0.0000; neighbours 6 O at 1.93–1.95 Å
O ×4 at 0.3620 0.4101 0.1167; neighbours 2 Co at 1.93–2.03 Å, 1 Cr at 1.97 Å, 3 Li at 2.06–2.08 Å
O ×4 at 0.3774 0.2333 0.6141; neighbours 3 Co at 1.91–2.10 Å, 1 Cr at 1.98 Å, 2 Li at 2.09–2.36 Å
O ×4 at 0.3906 0.0883 0.1134; neighbours 1 Cr at 1.94 Å, 2 Co at 1.95–2.09 Å, 3 Li at 1.97–2.06 Å
O ×4 at 0.8871 0.4135 0.6146; neighbours 3 Co at 1.95–2.17 Å, 1 Cr at 1.97 Å, 2 Li at 2.05–2.16 Å
O ×4 at 0.8687 0.2669 0.1140; neighbours 2 Co at 1.93–2.05 Å, 1 Cr at 1.95 Å, 3 Li at 2.00–2.22 Å
O ×4 at 0.8612 0.0871 0.6174; neighbours 3 Co at 1.93–2.08 Å, 1 Cr at 1.99 Å, 2 Li at 2.11–2.13 Å
Volume 203.5 Å³ per formula unit, formation energy -4230 kJ/mol

---

Li3CoCr2O6
Space group C2/m (No. 12), 24 atoms in the conventional cell
Cell: a = 12.561 Å, b = 2.860 Å, c = 5.767 Å, β = 104.09 °
Li ×4 at 0.8376 0.0000 0.6666; neighbours 6 O at 2.04–2.19 Å
Li ×2 at 0.5000 0.0000 0.0000; neighbours 6 O at 2.08–2.14 Å
Cr ×4 at 0.8341 0.0000 0.1703; neighbours 6 O at 1.97–1.99 Å
Co ×2 at 0.0000 0.5000 0.5000; neighbours 6 O at 1.93 Å
O ×4 at 0.8416 0.5000 0.4090; neighbours 1 Co at 1.93 Å, 2 Cr at 1.97 Å, 3 Li at 2.07–2.19 Å
O ×4 at 0.5047 0.5000 0.7276; neighbours 2 Co at 1.93 Å, 1 Cr at 1.97 Å, 3 Li at 2.04–2.14 Å
O ×4 at 0.6705 0.0000 0.0707; neighbours 3 Cr at 1.99 Å, 3 Li at 2.08–2.10 Å
Volume 100.5 Å³ per formula unit, formation energy -2538 kJ/mol

---

Li4Co3Cr5O16
Space group Cm (No. 8), 56 atoms in the conventional cell
Cell: a = 9.742 Å, b = 5.668 Å, c = 9.198 Å, β = 90.45 °
Li ×2 at 0.6690 0.0000 0.8915; neighbours 4 O at 1.88–1.93 Å
Li ×2 at 0.9945 0.0000 0.9952; neighbours 4 O at 1.71–1.96 Å
Li ×2 at 0.9933 0.0000 0.4997; neighbours 4 O at 1.71–1.90 Å
Li ×2 at 0.3361 0.0000 0.3968; neighbours 4 O at 1.89 Å
Cr ×4 at 0.5836 0.2473 0.2114; neighbours 6 O at 1.85–1.94 Å
Cr ×2 at 0.6721 0.0000 0.4887; neighbours 6 O at 1.86–1.99 Å
Cr ×2 at 0.1678 0.0000 0.7082; neighbours 6 O at 1.88–1.93 Å
Cr ×2 at 0.3359 0.0000 0.9801; neighbours 6 O at 1.96–2.03 Å
Co ×2 at 0.8294 0.0000 0.2157; neighbours 6 O at 1.87–1.95 Å
Co ×4 at 0.4137 0.2444 0.7125; neighbours 6 O at 1.87–1.95 Å
O ×4 at 0.5841 0.2538 0.6022; neighbours 2 Cr at 1.88–1.98 Å, 1 Li at 1.90 Å, 1 Co at 1.95 Å
O ×2 at 0.5226 0.0000 0.3406; neighbours 1 Li at 1.89 Å, 3 Cr at 1.93–1.99 Å
O ×2 at 0.6674 0.0000 0.1018; neighbours 1 Co at 1.89 Å, 2 Cr at 1.91 Å, 1 Li at 1.93 Å
O ×2 at 0.9984 0.0000 0.3139; neighbours 1 Li at 1.71 Å, 1 Co at 1.87 Å, 2 Cr at 1.91 Å
O ×2 at 0.9967 0.0000 0.8088; neighbours 1 Li at 1.71 Å, 2 Co at 1.88 Å, 1 Cr at 1.91 Å
O ×4 at 0.7415 0.2199 0.3407; neighbours 1 Co at 1.90 Å, 1 Li at 1.91 Å, 2 Cr at 1.94–1.97 Å
O ×2 at 0.1669 0.0000 0.1069; neighbours 3 Cr at 1.91–2.03 Å, 1 Li at 1.96 Å
O ×2 at 0.8297 0.0000 0.6035; neighbours 1 Cr at 1.86 Å, 1 Li at 1.86 Å, 2 Co at 1.94 Å
O ×4 at 0.2591 0.2198 0.8370; neighbours 1 Li at 1.88 Å, 1 Co at 1.90 Å, 2 Cr at 1.93–1.96 Å
O ×2 at 0.3348 0.0000 0.6034; neighbours 2 Co at 1.87 Å, 1 Cr at 1.90 Å, 1 Li at 1.90 Å
O ×4 at 0.4207 0.2506 0.1063; neighbours 2 Cr at 1.85–2.01 Å, 1 Li at 1.89 Å, 1 Co at 1.95 Å
O ×2 at 0.4815 0.0000 0.8342; neighbours 2 Co at 1.90 Å, 1 Li at 1.90 Å, 1 Cr at 1.96 Å
Volume 254.0 Å³ per formula unit, formation energy -5242 kJ/mol

## Crystal structure (±0.03 eV per atom)

Li2CoCr3O8
Space group R3m (No. 160), 42 atoms in the conventional cell
Cell: a = 5.751 Å, c = 14.247 Å
Li ×3 at 0.3333 0.6667 0.7903; neighbours 4 O at 1.94 Å
Li ×3 at 0.6667 0.3333 0.8347; neighbours 6 O at 2.02–2.08 Å
Cr ×9 at 0.3392 0.1696 0.6678; neighbours 6 O at 1.86–1.99 Å
Co ×3 at 0.0000 0.0000 0.8788; neighbours 4 O at 1.93–1.95 Å
O ×3 at 0.3333 0.6667 0.9263; neighbours 1 Li at 1.94 Å, 3 Cr at 1.95 Å
O ×9 at 0.5126 0.0251 0.7359; neighbours 2 Cr at 1.86 Å, 2 Li at 1.95–2.08 Å
O ×9 at 0.3605 0.1803 0.9276; neighbours 2 Cr at 1.92 Å, 1 Co at 1.93 Å, 1 Li at 2.02 Å
O ×3 at 0.0000 0.0000 0.7418; neighbours 1 Co at 1.95 Å, 3 Cr at 1.99 Å
Volume 136.0 Å³ per formula unit, formation energy -28.12 eV per formula unit